## Relaxed crystal structures (calculated, ±5 kJ/mol per atom)

Fe3Pt
Space group R-3m (No. 166), 12 atoms in the conventional cell
Cell: a = 2.691 Å, c = 24.834 Å
Fe ×6 at 0.0000 0.0000 0.2462
Fe ×3 at 0.3333 0.6667 0.1667
Pt ×3 at 0.6667 0.3333 0.3333
Volume 51.9 Å³ per formula unit, formation energy -5 kJ/mol

Fe2RhPt
Space group P4/mmm (No. 123), 4 atoms in the conventional cell
Cell: a = 2.756 Å, c = 7.063 Å
Fe ×2 at 0.0000 0.0000 0.7431
Pt ×1 at 0.5000 0.5000 0.0000
Rh ×1 at 0.5000 0.5000 0.5000
Volume 53.7 Å³ per formula unit, formation energy -64 kJ/mol

FePtSb
Space group F-43m (No. 216), 12 atoms in the conventional cell
Cell: a = 5.974 Å
Fe ×4 at 0.5000 0.0000 0.5000
Sb ×4 at 0.2500 0.2500 0.2500
Pt ×4 at 0.2500 0.7500 0.2500
Volume 53.3 Å³ per formula unit, formation energy 10 kJ/mol

FePtSb
Space group P2_12_12_1 (No. 19), 12 atoms in the conventional cell
Cell: a = 5.122 Å, b = 6.386 Å, c = 6.676 Å
Fe ×4 at 0.2720 0.3038 0.3176
Sb ×4 at 0.5956 0.4418 0.9910
Pt ×4 at 0.2400 0.6923 0.2042
Volume 54.6 Å³ per formula unit, formation energy 16 kJ/mol

Zr2FePt
Space group Amm2 (No. 38), 8 atoms in the conventional cell
Cell: a = 4.236 Å, b = 3.357 Å, c = 9.972 Å
Zr ×2 at 0.5000 0.0000 0.5999
Zr ×2 at 0.0000 0.5000 0.3922
Fe ×2 at 0.5000 0.0000 0.3390
Pt ×2 at 0.0000 0.5000 0.6687
Volume 70.9 Å³ per formula unit, formation energy -213 kJ/mol

RbFe2S3
Space group Cmcm (No. 63), 24 atoms in the conventional cell
Cell: a = 9.174 Å, b = 11.130 Å, c = 5.423 Å
Rb ×4 at 0.5000 0.8305 0.2500
Fe ×8 at 0.1490 0.0000 0.0000
S ×8 at 0.7200 0.8867 0.7500
S ×4 at 0.5000 0.6160 0.7500
Volume 138.4 Å³ per formula unit, formation energy -466 kJ/mol

---

## Relaxed crystal structures (±1.2 kcal/mol per atom)

Ce4FeSe6O
Space group P6_3mc (No. 186), 24 atoms in the conventional cell
Cell: a = 9.587 Å, c = 6.960 Å
Ce ×6 at 0.8007 0.6015 0.3395; neighbours 1 O at 2.37 Å, 7 Se at 2.98–3.24 Å
Ce ×2 at 0.6667 0.3333 0.7901; neighbours 1 O at 2.34 Å, 9 Se at 2.93–3.64 Å
Fe ×2 at 0.0000 0.0000 0.0020; neighbours 6 Se at 2.64–2.77 Å
Se ×6 at 0.2490 0.1245 0.7381; neighbours 2 Fe at 2.64–2.77 Å, 4 Ce at 2.98–3.49 Å
Se ×6 at 0.5292 0.4708 0.0539; neighbours 6 Ce at 2.93–3.64 Å
O ×2 at 0.6667 0.3333 0.4545; neighbours 4 Ce at 2.34–2.37 Å
Volume 277.0 Å³ per formula unit, formation energy -601 kcal/mol

---

La2Fe14C
Space group P4_2/mnm (No. 136), 68 atoms in the conventional cell
Cell: a = 8.790 Å, c = 12.095 Å
La ×4 at 0.2613 0.7387 0.0000; neighbours 16 Fe at 3.04–3.26 Å, 2 C at 3.36 Å, 2 La at 3.70 Å
La ×4 at 0.1417 0.1417 0.0000; neighbours 1 C at 2.88 Å, 16 Fe at 3.05–3.39 Å, 3 La at 3.52–3.70 Å
Fe ×8 at 0.5979 0.5979 0.7108; neighbours 9 Fe at 2.40–2.76 Å, 3 La at 3.26–3.33 Å
Fe ×4 at 0.5000 0.5000 0.8937; neighbours 2 C at 2.03 Å, 9 Fe at 2.49–2.82 Å, 2 La at 3.23 Å
Fe ×16 at 0.8598 0.5354 0.3222; neighbours 10 Fe at 2.40–2.64 Å, 2 La at 3.05–3.27 Å
Fe ×8 at 0.1827 0.1827 0.7449; neighbours 12 Fe at 2.63–2.82 Å, 2 La at 3.04–3.13 Å
Fe ×16 at 0.5663 0.7745 0.1225; neighbours 1 C at 2.04 Å, 10 Fe at 2.48–2.96 Å, 2 La at 3.05–3.08 Å
Fe ×4 at 0.0000 0.5000 0.0000; neighbours 8 Fe at 2.50–2.54 Å, 4 La at 3.11–3.39 Å
C ×4 at 0.3735 0.3735 0.0000; neighbours 6 Fe at 2.03 Å, 3 La at 2.88–3.36 Å
Volume 233.6 Å³ per formula unit, formation energy 13 kcal/mol

---

## MFe3 in R-3m (No. 166): M = Sm, Tb, Dy, Ho, Er and Tm (±0.05 eV per atom)

compound,a (Å),c (Å),volume per formula unit (Å³),M–Fe distance (Å),formation energy (eV per formula unit)
SmFe3,5.154,24.654,63.0,2.98,-0.03
TbFe3,5.120,24.462,61.7,2.96,-0.16
DyFe3,5.109,24.397,61.3,2.95,-0.20
HoFe3,5.098,24.333,60.9,2.94,-0.22
ErFe3,5.088,24.272,60.5,2.93,-0.27
TmFe3,5.080,24.215,60.1,2.93,-0.30

---

## A6Fe13X, space group I4/mcm: distance from A to its nearest neighbours in Å

| A \ X | Si | Ge | Sn | Pb |
| --- | --- | --- | --- | --- |
| Pr | 2.97 | 2.95 | 2.98 | 2.98 |
| Nd | 2.94 | 2.94 | 2.96 | 2.96 |
| Sm |  |  | 2.93 | 2.92 |

---

## Relaxed crystal structures (±0.07 eV per atom)

Zr2Fe12P7
Space group P-6 (No. 174), 21 atoms in the conventional cell
Cell: a = 8.880 Å, c = 3.584 Å
Zr ×1; neighbours 6 P at 2.79 Å, 12 Fe at 2.92–3.16 Å, 2 Zr at 3.58 Å
Zr ×1; neighbours 6 P at 2.76 Å, 12 Fe at 2.90–3.44 Å, 2 Zr at 3.58 Å
Fe ×3; neighbours 4 P at 2.18–2.31 Å, 5 Fe at 2.45–2.72 Å, 3 Zr at 2.90–3.16 Å
Fe ×3; neighbours 4 P at 2.13–2.25 Å, 7 Fe at 2.45–2.67 Å, 1 Zr at 3.00 Å
Fe ×3; neighbours 4 P at 2.20–2.26 Å, 5 Fe at 2.55–2.61 Å, 3 Zr at 2.92–3.06 Å
Fe ×3; neighbours 5 P at 2.29–2.51 Å, 9 Fe at 2.61–2.93 Å, 1 Zr at 3.44 Å
P ×3; neighbours 7 Fe at 2.18–2.51 Å, 2 Zr at 2.76 Å
P ×3; neighbours 7 Fe at 2.20–2.31 Å, 2 Zr at 2.79 Å
P ×1; neighbours 9 Fe at 2.13–2.46 Å
Volume 244.8 Å³ per formula unit, formation energy −14.51 eV per formula unit
Same arrangement of atoms: Nb2Co12P7, Y2Co12As7, Zr2Ni12P7, Sc2Ni12P7

PaFe3
Space group Pm-3m (No. 221), 4 atoms in the conventional cell
Cell: a = 3.881 Å
Pa ×1; neighbours 12 Fe at 2.74 Å, 6 Pa at 3.88 Å
Fe ×3; neighbours 4 Pa at 2.74 Å, 8 Fe at 2.74 Å
Volume 58.4 Å³ per formula unit, formation energy 0.29 eV per formula unit
Same arrangement of atoms: PaRh3, YIn3, ZrRu3, URu3

Pb4FeSb6Se14
Space group P2_1/c (No. 14), 50 atoms in the conventional cell
Cell: a = 4.091 Å, b = 19.647 Å, c = 16.466 Å, β = 91.99 °
Fe ×2; neighbours 6 Se at 2.50–2.73 Å
Sb ×4; neighbours 4 Se at 2.61–3.11 Å
Sb ×4; neighbours 4 Se at 2.60–2.94 Å
Sb ×4; neighbours 4 Se at 2.58–3.08 Å
Pb ×4; neighbours 7 Se at 2.93–3.58 Å
Pb ×4; neighbours 8 Se at 2.98–3.69 Å
Se ×4; neighbours 1 Sb at 2.61 Å, 4 Pb at 2.98–3.17 Å
Se ×4; neighbours 1 Fe at 2.50 Å, 2 Sb at 2.62–2.94 Å, 1 Pb at 3.05 Å
Se ×4; neighbours 1 Sb at 2.60 Å, 2 Fe at 2.72–2.73 Å, 2 Pb at 3.11–3.14 Å
Se ×4; neighbours 1 Sb at 2.58 Å, 4 Pb at 2.93–3.69 Å
Se ×4; neighbours 3 Sb at 2.68–3.11 Å, 1 Pb at 3.00 Å
Se ×4; neighbours 2 Sb at 2.71–2.82 Å, 1 Pb at 3.05 Å
Se ×4; neighbours 2 Sb at 2.64–2.80 Å, 2 Pb at 3.22–3.58 Å
Volume 661.3 Å³ per formula unit, formation energy −8.90 eV per formula unit

---

## Relaxed crystal structures (±3 kJ/mol per atom)

Y7FeI12
Space group P-1 (No. 2), 20 atoms in the conventional cell
Cell: a = 9.424 Å, b = 9.502 Å, c = 9.532 Å, α = 107.10 °, β = 106.99 °, γ = 106.76 °
Y ×2 at 0.9037 0.6978 0.9748
Y ×2 at 0.7136 0.9751 0.9080
Y ×1 at 0.5000 0.5000 0.5000
Y ×2 at 0.0231 0.0965 0.3013
Fe ×1 at 0.0000 0.0000 0.0000
I ×2 at 0.6742 0.0719 0.2284
I ×2 at 0.4712 0.3902 0.1582
I ×2 at 0.0739 0.2328 0.6766
I ×2 at 0.2348 0.6792 0.0750
I ×2 at 0.8437 0.5274 0.6090
I ×2 at 0.6100 0.8433 0.5314
Volume 711.9 Å³ per formula unit, formation energy -2628 kJ/mol

---

La3InFeS7
Space group P6_3 (No. 173), 24 atoms in the conventional cell
Cell: a = 10.109 Å, c = 6.262 Å
La ×6 at 0.3741 0.2244 0.6963
In ×2 at 0.3333 0.6667 0.6221
Fe ×2 at 0.0000 0.0000 0.5007
S ×6 at 0.0951 0.2311 0.7612
S ×6 at 0.5137 0.0817 0.9577
S ×2 at 0.3333 0.6667 0.0026
Volume 277.1 Å³ per formula unit, formation energy -2094 kJ/mol
Same arrangement of atoms: Gd3MnAlS7, Dy3MnAlS7, CdGd3AlS7, BeNd3CrS7

---

## Crystal structures of Li2Fe3O6 (±7 kJ/mol)

A) P1, 108.7 Å³ per formula unit, energy above the lowest 36.8 kJ/mol; a = 5.011 Å, b = 5.040 Å, c = 10.183 Å, α = 77.4 °, β = 76.4 °, γ = 61.2 °
   Li: 5 to 6 O at 1.93–2.36 Å
   Fe: 6 O at 1.83–2.22 Å
   O: 3 Fe at 1.83–2.22 Å, 1 to 2 Li at 1.93–2.36 Å

B) P-1, 107.6 Å³ per formula unit, energy above the lowest 23.7 kJ/mol; a = 5.041 Å, b = 5.043 Å, c = 5.055 Å, α = 72.8 °, β = 80.9 °, γ = 61.3 °
   Li: 6 O at 2.01–2.30 Å
   Fe: 6 O at 1.84–2.10 Å
   O: 3 Fe at 1.84–2.10 Å, 2 Li at 2.01–2.30 Å

C) C2/c, 111.0 Å³ per formula unit, energy above the lowest 32.8 kJ/mol; a = 8.923 Å, b = 5.001 Å, c = 10.232 Å, β = 103.6 °
   Li: 4 O at 1.97–2.04 Å
   Fe: 6 O at 1.84–2.10 Å
   O: 3 Fe at 1.84–2.10 Å, 1 to 2 Li at 1.97–2.04 Å

D) Cmce, 114.2 Å³ per formula unit, energy above the lowest 39.9 kJ/mol; a = 8.691 Å, b = 5.191 Å, c = 10.121 Å
   Li: 4 O at 1.89–2.03 Å
   Fe: 6 O at 1.85–2.16 Å
   O: 3 Fe at 1.85–2.16 Å, 1 to 2 Li at 1.89–2.03 Å

E) F222, 103.7 Å³ per formula unit, energy above the lowest 0.0 kJ/mol; a = 5.618 Å, b = 8.816 Å, c = 16.750 Å
   Li: 6 O at 1.95–2.44 Å
   Fe: 6 O at 1.85–2.08 Å
   O: 3 Fe at 1.85–2.08 Å, 2 Li at 1.95–2.44 Å

---

## Li4FeZ3O8 in R-3m (No. 166): Z = V, Cr, Co and Cu (±0.7 kcal/mol per atom)

compound,a (Å),c (Å),volume per formula unit (Å³),formation energy (kcal/mol)
Li4FeV3O8,5.825,14.439,141.4,-878
Li4FeCr3O8,5.805,14.325,139.3,-848
Li4FeCo3O8,5.655,14.113,130.3,-662
Li4FeCu3O8,5.780,14.281,137.7,-506

---

## Crystal structures of Li6Fe5O12 (±15 kJ/mol)

1) C2, 204.4 Å³ per formula unit, relative energy 3.7 kJ/mol; a = 5.206 Å, b = 8.479 Å, c = 9.352 Å, β = 98.1 °
   Li: 6 O at 1.97–2.39 Å
   Fe: 6 O at 1.80–2.21 Å
   O: 2 to 3 Fe at 1.80–2.21 Å, 2 to 4 Li at 1.97–2.39 Å

2) P1, 208.2 Å³ per formula unit, relative energy 0.0 kJ/mol; a = 5.035 Å, b = 8.663 Å, c = 9.684 Å, α = 89.5 °, β = 80.3 °, γ = 89.7 °
   Li: 6 O at 1.99–2.39 Å
   Fe: 6 O at 1.78–2.08 Å
   O: 2 to 3 Fe at 1.78–2.08 Å, 2 to 4 Li at 1.99–2.39 Å

---

## Relaxed crystal structure (±0.05 eV per atom)

### Li3Fe
Space group P6_3/mmc (No. 194), 8 atoms in the conventional cell
Cell: a = 5.658 Å, c = 4.656 Å
Li ×6; neighbours 8 Li at 2.74–2.92 Å, 4 Fe at 2.81 Å
Fe ×2; neighbours 12 Li at 2.81 Å
Volume 64.5 Å³ per formula unit, formation energy 1.57 eV per formula unit